# Crystal structure (computed, machine-learned potential, ±0.7 kcal/mol per atom)

Mg14TiSnO16
Space group P1 (No. 1), 32 atoms in the conventional cell
Cell: a = 4.329 Å, b = 8.521 Å, c = 8.531 Å, α = 89.99 °, β = 89.51 °, γ = 89.73 °
Mg ×1; neighbours 6 O at 1.97–2.18 Å
Mg ×1; neighbours 6 O at 1.96–2.18 Å
Mg ×1; neighbours 6 O at 2.07–2.30 Å
Mg ×1; neighbours 6 O at 2.07–2.21 Å
Mg ×1; neighbours 6 O at 2.11–2.17 Å
Mg ×1; neighbours 6 O at 2.11–2.17 Å
Mg ×1; neighbours 6 O at 2.07–2.37 Å
Mg ×1; neighbours 6 O at 2.11–2.17 Å
Mg ×1; neighbours 6 O at 2.06–2.20 Å
Mg ×1; neighbours 6 O at 2.11–2.17 Å
Mg ×1; neighbours 6 O at 2.11–2.18 Å
Mg ×1; neighbours 6 O at 2.11–2.18 Å
Mg ×1; neighbours 6 O at 2.10–2.17 Å
Mg ×1; neighbours 6 O at 2.10–2.17 Å
Ti ×1; neighbours 6 O at 2.16 Å
Sn ×1; neighbours 6 O at 1.96–2.38 Å
O ×1; neighbours 5 Mg at 1.96–2.27 Å, 1 Sn at 2.31 Å
O ×1; neighbours 5 Mg at 2.10–2.17 Å, 1 Ti at 2.17 Å
O ×1; neighbours 5 Mg at 1.98–2.20 Å, 1 Sn at 2.30 Å
O ×1; neighbours 5 Mg at 2.10–2.17 Å, 1 Ti at 2.17 Å
O ×1; neighbours 6 Mg at 2.13–2.17 Å
O ×1; neighbours 6 Mg at 2.12–2.17 Å
O ×1; neighbours 6 Mg at 2.12–2.17 Å
O ×1; neighbours 6 Mg at 2.11–2.17 Å
O ×1; neighbours 2 Sn at 1.96–2.38 Å, 4 Mg at 2.10–2.37 Å
O ×1; neighbours 6 Mg at 2.07–2.18 Å
O ×1; neighbours 6 Mg at 2.06–2.18 Å
O ×1; neighbours 4 Mg at 2.14 Å, 2 Ti at 2.16 Å
O ×1; neighbours 5 Mg at 1.97–2.26 Å, 1 Sn at 2.30 Å
O ×1; neighbours 5 Mg at 1.98–2.21 Å, 1 Sn at 2.30 Å
O ×1; neighbours 5 Mg at 2.10–2.17 Å, 1 Ti at 2.17 Å
O ×1; neighbours 5 Mg at 2.10–2.17 Å, 1 Ti at 2.16 Å
Volume 314.7 Å³ per formula unit, formation energy -2089 kcal/mol